# Relaxed crystal structures (calculated, from a machine-learned potential, ±1.2 kcal/mol per atom)

### CuIr2S4
Space group Fd-3m (No. 227), 56 atoms in the conventional cell, origin choice 2
Cell: a = 9.812 Å
Cu ×8 at 0.6250 0.6250 0.6250; neighbours 4 S at 2.29 Å
Ir ×16 at 0.2500 0.7500 0.5000; neighbours 6 S at 2.36 Å
S ×32 at 0.4900 0.7600 0.4900; neighbours 1 Cu at 2.29 Å, 3 Ir at 2.36 Å
Volume 118.1 Å³ per formula unit, formation energy -70 kcal/mol
Same arrangement of atoms: ZnSc2O4, MgTi2O4, Ni2FeO4, CdTm2S4

### Sc2IrCu
Space group Fm-3m (No. 225), 16 atoms in the conventional cell
Cell: a = 6.436 Å
Sc ×8 at 0.7500 0.2500 0.2500; neighbours 4 Ir at 2.79 Å, 4 Cu at 2.79 Å, 6 Sc at 3.22 Å
Cu ×4 at 0.0000 0.0000 0.0000; neighbours 8 Sc at 2.79 Å, 6 Ir at 3.22 Å
Ir ×4 at 0.0000 0.5000 0.0000; neighbours 8 Sc at 2.79 Å, 6 Cu at 3.22 Å
Volume 66.6 Å³ per formula unit, formation energy -63 kcal/mol
Same arrangement of atoms: Rh2NiGa, BeCrOs2, LiRh2As, Sc2PdAg

### Ir2CuSi
Space group R3m (No. 160), 12 atoms in the conventional cell
Cell: a = 4.019 Å, c = 12.194 Å
Cu ×3 at 0.3333 0.6667 0.1762; neighbours 4 Si at 2.35–2.89 Å, 7 Ir at 2.62–2.71 Å
Si ×3 at 0.0000 0.0000 0.3168; neighbours 4 Cu at 2.35–2.89 Å, 6 Ir at 2.38–2.53 Å
Ir ×3 at 0.6667 0.3333 0.0652; neighbours 3 Si at 2.53 Å, 4 Ir at 2.56–2.77 Å, 4 Cu at 2.69–2.71 Å
Ir ×3 at 0.6667 0.3333 0.2752; neighbours 3 Si at 2.38 Å, 4 Ir at 2.56–2.77 Å, 3 Cu at 2.62 Å
Volume 56.9 Å³ per formula unit, formation energy -3 kcal/mol